# Solid-state reactions, energies at 0 K (calculated, machine-learned potential)

3 Ag2O + 2 ScBr3 ⟶ 6 AgBr + Sc2O3
Formation energies (eV): Ag2O -0.361; ScBr3 -7.370; AgBr -0.974; Sc2O3 -19.925.
ΔE = 6×(-0.974) + 1×(-19.925) − 3×(-0.361) − 2×(-7.370) ≈ -9.95 ± 0.3 eV

3 BeBr2 + 2 GaF3 ⟶ 3 BeF2 + 2 GaBr3
Formation energies (eV): BeBr2 -3.672; GaF3 -11.765; BeF2 -10.728; GaBr3 -3.870.
ΔE = 3×(-10.728) + 2×(-3.870) − 3×(-3.672) − 2×(-11.765) ≈ -5.38 ± 0.12 eV

3 SrBr2 + Gd2S3 ⟶ 3 SrS + 2 GdBr3
Formation energies (eV): SrBr2 -7.36; Gd2S3 -11.97; SrS -4.97; GdBr3 -8.40.
ΔE = 3×(-4.97) + 2×(-8.40) − 3×(-7.36) − 1×(-11.97) = 2.34 ± 0.3 eV

3 ZnS + Nd2Te3 ⟶ 3 ZnTe + Nd2S3
Formation energies (eV): ZnS -2.0930; Nd2Te3 -8.6154; ZnTe -1.2143; Nd2S3 -12.1071.
ΔE = 3×(-1.2143) + 1×(-12.1071) − 3×(-2.0930) − 1×(-8.6154) ≈ -0.86 ± 0.3 eV

2 MgS + ZrI4 ⟶ 2 MgI2 + ZrS2
Formation energies (eV): MgS -3.491; ZrI4 -5.165; MgI2 -3.808; ZrS2 -5.228.
ΔE = 2×(-3.808) + 1×(-5.228) − 2×(-3.491) − 1×(-5.165) ≈ -0.70 ± 0.2 eV

2 K3N + 3 CdBr2 ⟶ 6 KBr + Cd3N2
Formation energies (eV): K3N 1.928; CdBr2 -3.164; KBr -4.010; Cd3N2 2.368.
ΔE = 6×(-4.010) + 1×(2.368) − 2×(1.928) − 3×(-3.164) ≈ -16.06 ± 0.6 eV

Ag2O + BeSe ⟶ Ag2Se + BeO
Formation energies (kJ/mol): Ag2O -35; BeSe -203; Ag2Se -41; BeO -611.
ΔE = 1×(-41) + 1×(-611) − 1×(-35) − 1×(-203) = -414 ± 14 kJ/mol

4 YBr3 + 3 ZrO2 ⟶ 2 Y2O3 + 3 ZrBr4
Formation energies (kJ/mol): YBr3 -834; ZrO2 -1100; Y2O3 -1924; ZrBr4 -697.
ΔE = 2×(-1924) + 3×(-697) − 4×(-834) − 3×(-1100) = 697 ± 40 kJ/mol

# Mixtures of solids and their lowest-energy products at 0 K

Ag2O + Ho2O3: no products of lower energy found
NiBr2 + Au: no products of lower energy found

# Solid-state reactions, energies at 0 K

3 Ag2O + 2 NdCl3 → 6 AgCl + Nd2O3   −4.06 ± 0.3 eV
2 KF + BeI2 → 2 KI + BeF2   −3.59 ± 0.05 eV
3 Cs2Te + 2 LaBr3 → 6 CsBr + La2Te3   −4.65 ± 0.5 eV
3 CdS + 2 YBr3 → 3 CdBr2 + Y2S3   0.42 ± 0.3 eV
3 Ag2S + 2 LuI3 → 6 AgI + Lu2S3   −3.08 ± 0.4 eV
SrTe + CdF2 → SrF2 + CdTe   −2.48 ± 0.15 eV
ScBr3 + NdI3 → ScI3 + NdBr3   −0.39 ± 0.06 eV
4 LaI3 + 3 HfBr4 → 4 LaBr3 + 3 HfI4   −2.17 ± 0.2 eV

# Isostructural AgLO2, L = Al, Ga and In, R3m (No. 160) (±3 kJ/mol per atom)

compound,a (Å),c (Å),formation energy from the elements (kJ/mol)
AgAlO2,2.850,17.938,-849
AgGaO2,2.952,18.128,-560
AgInO2,3.218,18.426,-458

# Numbers of O neighbours of Ag, 2069 sites with O alone

- 4: share 23%
- 2: share 23%
- 6: share 19%
- 5: share 16%
- 3: share 15%
- other: share 5%